# Crystal structure (computed, machine-learned potential, ±3 kJ/mol per atom)

### K2CuMoBr6
Space group Fm-3m (No. 225), 40 atoms in the conventional cell
Cell: a = 10.419 Å
K ×8 at 0.2500 0.2500 0.2500
Cu ×4 at 0.0000 0.0000 0.0000
Mo ×4 at 0.0000 0.5000 0.0000
Br ×24 at 0.2477 0.5000 0.0000
Volume 282.7 Å³ per formula unit, formation energy -1070 kJ/mol

# Crystal structures (±0.03 eV per atom)

K2CuTaBr6
Space group Fm-3m (No. 225), 40 atoms in the conventional cell
Cell: a = 10.494 Å
K ×8; neighbours 12 Br at 3.71 Å
Ta ×4; neighbours 6 Br at 2.61 Å
Cu ×4; neighbours 6 Br at 2.64 Å
Br ×24; neighbours 1 Ta at 2.61 Å, 1 Cu at 2.64 Å, 4 K at 3.71 Å
Volume 288.9 Å³ per formula unit, formation energy -11.45 eV per formula unit
Same arrangement of atoms: Cs2NaMoBr6, NiEu2BiO6, Sr2CeGeO6, Sr2PrSbO6

---

K2CuYBr6
Space group Fm-3m (No. 225), 40 atoms in the conventional cell
Cell: a = 10.767 Å
K ×8; neighbours 12 Br at 3.81 Å
Y ×4; neighbours 6 Br at 2.75 Å
Cu ×4; neighbours 6 Br at 2.64 Å
Br ×24; neighbours 1 Cu at 2.64 Å, 1 Y at 2.75 Å, 4 K at 3.81 Å
Volume 312.1 Å³ per formula unit, formation energy -17.21 eV per formula unit
Same arrangement of atoms: K2BiAuF6, Rb2TlAuI6, K2NaMoF6, Sr2DyMnO6

---

CuLaNb2BrO7
Space group P4/mmm (No. 123), 12 atoms in the conventional cell
Cell: a = 3.877 Å, c = 11.683 Å
La ×1; neighbours 12 O at 2.64–2.74 Å
Nb ×2; neighbours 6 O at 1.77–2.22 Å
Cu ×1; neighbours 2 O at 1.85 Å, 4 Br at 2.74 Å
Br ×1; neighbours 4 Cu at 2.74 Å
O ×4; neighbours 2 Nb at 1.98 Å, 2 La at 2.64 Å
O ×2; neighbours 1 Nb at 1.77 Å, 1 Cu at 1.85 Å
O ×1; neighbours 2 Nb at 2.22 Å, 4 La at 2.74 Å
Volume 175.6 Å³ per formula unit, formation energy -31.59 eV per formula unit
Same arrangement of atoms: CuLaNb2ClO7, CuLaTa2ClO7, CuLaTa2BrO7